# Crystal structures (computed, ±0.03 eV per atom)

### Rb2NaNb6P3O24
Space group C2 (No. 5), 72 atoms in the conventional cell
Cell: a = 10.343 Å, b = 13.299 Å, c = 8.428 Å, β = 114.19 °
Rb ×4 at 0.2461 0.6495 0.2048
Na ×2 at 0.0000 0.9973 0.0000
Nb ×4 at 0.2580 0.3978 0.5408
Nb ×4 at 0.9096 0.4402 0.1525
Nb ×4 at 0.1933 0.6563 0.6571
P ×2 at 0.0000 0.2283 0.0000
P ×4 at 0.6174 0.3869 0.7722
O ×4 at 0.1039 0.1584 0.1388
O ×4 at 0.7636 0.7623 0.4789
O ×4 at 0.2973 0.4418 0.0562
O ×4 at 0.3510 0.4359 0.3716
O ×4 at 0.9203 0.2919 0.0811
O ×4 at 0.1946 0.3775 0.7121
O ×4 at 0.0762 0.4249 0.3497
O ×4 at 0.2569 0.5525 0.5686
O ×4 at 0.1389 0.5703 0.8151
O ×2 at 0.0000 0.4763 0.0000
O ×2 at 0.0000 0.6549 0.5000
O ×4 at 0.1498 0.7751 0.7901
O ×4 at 0.0398 0.9035 0.2638
Volume 528.7 Å³ per formula unit, formation energy -99.66 eV per formula unit

---

### Na3Sc3NbP5SO24
Space group P1 (No. 1), 111 atoms in the conventional cell
Cell: a = 8.742 Å, b = 8.756 Å, c = 22.171 Å, α = 90.02 °, β = 90.37 °, γ = 119.93 °
Na: neighbours 6 to 8 O at 2.33–2.82 Å
Sc: neighbours 6 O at 1.99–2.20 Å
Nb: neighbours 6 O at 1.88–2.11 Å
P: neighbours 4 O at 1.49–1.61 Å
S: neighbours 4 O at 1.45–1.50 Å
O: neighbours 0 to 1 P at 1.49–1.61 Å, 0 to 1 Sc at 1.99–2.20 Å, 0 to 2 Na at 2.33–2.82 Å, 0 to 1 S at 1.45–1.50 Å, 0 to 1 Nb at 1.88–2.11 Å
Volume 490.2 Å³ per formula unit, formation energy -105.13 eV per formula unit

---

### Na2Y3NbP4S2O24
Space group P1 (No. 1), 108 atoms in the conventional cell
Cell: a = 8.858 Å, b = 8.873 Å, c = 23.168 Å, α = 89.40 °, β = 89.89 °, γ = 60.26 °
Na: neighbours 4 to 6 O at 2.32–2.98 Å
Y: neighbours 6 O at 2.13–2.38 Å
Nb: neighbours 6 O at 1.91–2.11 Å
P: neighbours 4 O at 1.49–1.60 Å
S: neighbours 4 O at 1.45–1.50 Å
O: neighbours 0 to 1 S at 1.45–1.50 Å, 0 to 1 Y at 2.13–2.38 Å, 0 to 1 P at 1.49–1.60 Å, 0 to 1 Na at 2.32–2.98 Å, 0 to 1 Nb at 1.91–2.11 Å
Volume 527.0 Å³ per formula unit, formation energy -99.29 eV per formula unit

---

### NaY3NbP3S3O24
Space group P1 (No. 1), 105 atoms in the conventional cell
Cell: a = 8.933 Å, b = 8.937 Å, c = 23.164 Å, α = 89.75 °, β = 89.74 °, γ = 60.10 °
Na: neighbours 5 to 6 O at 2.33–2.69 Å
Y: neighbours 6 O at 2.12–2.34 Å
Nb: neighbours 6 O at 1.86–2.10 Å
P: neighbours 4 O at 1.49–1.63 Å
S: neighbours 4 O at 1.45–1.51 Å
O: neighbours 0 to 1 S at 1.45–1.51 Å, 0 to 1 Y at 2.12–2.34 Å, 0 to 1 P at 1.49–1.63 Å, 0 to 1 Na at 2.33–2.69 Å, 0 to 1 Nb at 1.86–2.10 Å
Volume 534.4 Å³ per formula unit, formation energy -92.48 eV per formula unit

---

### Na9Zn5NbP6S3O36
Space group Cc (No. 9), 240 atoms in the conventional cell
Cell: a = 15.400 Å, b = 8.907 Å, c = 21.317 Å, β = 90.04 °
Na ×4 at 0.5015 0.1399 0.2416
Na ×4 at 0.8242 0.1123 0.5953
Na ×4 at 0.6531 0.6922 0.5985
Na ×4 at 0.3573 0.6944 0.9073
Na ×4 at 0.1663 0.1381 0.9136
Na ×4 at 0.4777 0.1975 0.9112
Na ×4 at 0.5013 0.4936 0.4975
Na ×4 at 0.3272 0.0155 0.8270
Na ×4 at 0.5320 0.8244 0.1002
Nb ×4 at 0.6695 0.9906 0.3136
Zn ×4 at 0.5058 0.4930 0.3479
Zn ×4 at 0.5005 0.5028 0.6620
Zn ×4 at 0.3344 0.0107 0.6877
Zn ×4 at 0.3334 0.0006 0.9772
Zn ×4 at 0.6660 0.0174 0.0107
P ×4 at 0.3559 0.3405 0.2513
P ×4 at 0.5003 0.7902 0.2536
P ×4 at 0.6535 0.3447 0.2529
P ×4 at 0.5197 0.8601 0.9202
P ×4 at 0.6662 0.3053 0.9236
P ×4 at 0.8133 0.8622 0.9264
S ×4 at 0.1854 0.8723 0.5796
S ×4 at 0.3489 0.2861 0.5773
S ×4 at 0.4828 0.8431 0.5823
O ×4 at 0.4187 0.3596 0.3058
O ×4 at 0.4868 0.6969 0.3119
O ×4 at 0.1176 0.9114 0.3127
O ×4 at 0.5912 0.6382 0.6972
O ×4 at 0.5148 0.3006 0.6945
O ×4 at 0.8886 0.0858 0.6915
O ×4 at 0.2361 0.9558 0.6257
O ×4 at 0.3712 0.1714 0.6235
O ×4 at 0.4362 0.8838 0.6396
O ×4 at 0.4331 0.1149 0.0261
O ×4 at 0.3479 0.7843 0.0144
O ×4 at 0.2203 0.0929 0.0165
O ×4 at 0.5691 0.9004 0.9798
O ×4 at 0.6650 0.2269 0.9871
O ×4 at 0.7729 0.9115 0.9886
O ×4 at 0.7486 0.0907 0.3733
O ×4 at 0.6663 0.8192 0.3722
O ×4 at 0.5709 0.0806 0.3623
O ×4 at 0.9003 0.0602 0.4183
O ×4 at 0.5845 0.5998 0.4184
O ×4 at 0.5121 0.3100 0.4175
O ×4 at 0.0946 0.9268 0.5814
O ×4 at 0.4182 0.4012 0.5778
O ×4 at 0.4959 0.6787 0.5806
O ×4 at 0.2453 0.1061 0.7416
O ×4 at 0.4303 0.0902 0.7476
O ×4 at 0.3380 0.8257 0.7441
O ×4 at 0.4309 0.9372 0.9151
O ×4 at 0.2487 0.8974 0.9129
O ×4 at 0.3222 0.1918 0.9196
O ×4 at 0.5687 0.0813 0.0841
O ×4 at 0.7655 0.1413 0.0912
O ×4 at 0.6862 0.7894 0.0920
O ×4 at 0.7675 0.9177 0.2688
O ×4 at 0.5866 0.8865 0.2621
O ×4 at 0.6572 0.1675 0.2619
Volume 731.0 Å³ per formula unit, formation energy -137.48 eV per formula unit

---

### Na21Zn10Nb2P15S3O72
Space group P1 (No. 1), 123 atoms in the conventional cell
Cell: a = 8.890 Å, b = 8.891 Å, c = 21.306 Å, α = 88.96 °, β = 89.65 °, γ = 60.11 °
Na: neighbours 6 to 8 O at 2.24–3.05 Å
Nb: neighbours 6 O at 1.92–1.99 Å
Zn: neighbours 4 to 6 O at 1.96–2.24 Å
P: neighbours 4 O at 1.50–1.62 Å
S: neighbours 4 O at 1.45–1.48 Å
O: neighbours 0 to 1 P at 1.50–1.62 Å, 0 to 1 Zn at 1.96–2.24 Å, 1 to 3 Na at 2.24–3.05 Å, 0 to 1 S at 1.45–1.48 Å, 0 to 1 Nb at 1.92–1.99 Å
Volume 1459.8 Å³ per formula unit, formation energy -293.17 eV per formula unit